Relaxed crystal structure (calculated, machine-learned potential, ±0.03 eV per atom)

BaY3F11
Space group Pmma (No. 51), 30 atoms in the conventional cell
Cell: a = 8.656 Å, b = 4.357 Å, c = 16.008 Å
Ba ×2 at 0.2500 0.0000 0.5145
Y ×4 at 0.0006 0.0000 0.7299
Y ×2 at 0.5000 0.0000 0.0000
F ×2 at 0.2500 0.5000 0.5776
F ×4 at 0.5251 0.0000 0.5958
F ×2 at 0.2500 0.0000 0.7107
F ×4 at 0.9929 0.5000 0.7347
F ×2 at 0.7500 0.0000 0.7343
F ×4 at 0.4776 0.0000 0.8651
F ×2 at 0.7500 0.0000 0.9886
F ×2 at 0.5000 0.5000 0.0000
Volume 301.9 Å³ per formula unit, formation energy -64.53 eV per formula unit